# Crystal structures (calculated, machine-learned potential, ±0.05 eV per atom)

### Ca2ZrSi4O12
Space group P2_1/m (No. 11), 38 atoms in the conventional cell
Cell: a = 5.309 Å, b = 13.654 Å, c = 7.390 Å, β = 109.06 °
Ca ×2 at 0.0000 0.0000 0.0000; neighbours 8 O at 2.31–2.65 Å
Ca ×2 at 0.1671 0.2500 0.3140; neighbours 6 O at 2.34–2.78 Å
Zr ×2 at 0.0000 0.5000 0.5000; neighbours 6 O at 2.06–2.10 Å
Si ×4 at 0.4315 0.6401 0.8844; neighbours 4 O at 1.58–1.66 Å
Si ×4 at 0.4336 0.8620 0.3197; neighbours 4 O at 1.60–1.63 Å
O ×4 at 0.7916 0.0667 0.6564; neighbours 1 Si at 1.60 Å, 1 Zr at 2.06 Å, 1 Ca at 2.58 Å
O ×4 at 0.7258 0.8673 0.8800; neighbours 1 Si at 1.58 Å, 2 Ca at 2.31–2.34 Å
O ×4 at 0.7348 0.8809 0.4550; neighbours 1 Si at 1.61 Å, 1 Zr at 2.10 Å, 1 Ca at 2.41 Å
O ×4 at 0.5993 0.1264 0.9053; neighbours 2 Si at 1.62 Å, 1 Ca at 2.65 Å
O ×4 at 0.2143 0.9364 0.7581; neighbours 1 Si at 1.61 Å, 1 Zr at 2.07 Å, 1 Ca at 2.56 Å
O ×2 at 0.3054 0.7500 0.8080; neighbours 2 Si at 1.66 Å, 1 Ca at 2.37 Å
O ×2 at 0.3711 0.7500 0.3698; neighbours 2 Si at 1.63 Å, 1 Ca at 2.78 Å
Volume 253.2 Å³ per formula unit, formation energy -64.59 eV per formula unit

### Dy2In
Space group P6_3/mmc (No. 194), 6 atoms in the conventional cell
Cell: a = 5.310 Å, c = 6.650 Å
Dy ×2 at 0.3333 0.6667 0.7500; neighbours 5 In at 3.07–3.33 Å, 12 Dy at 3.49–4.52 Å
Dy ×2 at 0.0000 0.0000 0.5000; neighbours 8 Dy at 3.33–3.49 Å, 6 In at 3.49 Å
In ×2 at 0.6667 0.3333 0.7500; neighbours 11 Dy at 3.07–3.49 Å
Volume 81.2 Å³ per formula unit, formation energy -1.46 eV per formula unit
Same arrangement of atoms: Lu2In, Co2Ge, Tb2In, Pr2In